SbOF3 polymorphs (calculated, machine-learned potential, ±0.8 kcal/mol)

1) Immm, 62.6 Å³ per formula unit, relative energy 2.0 kcal/mol; a = 3.726 Å, b = 4.033 Å, c = 8.332 Å
   Sb: 4 F at 1.85–2.02 Å, 2 O at 1.86 Å
   O: 2 Sb at 1.86 Å
   F: 1 to 2 Sb at 1.85–2.02 Å

2) P4_2/mnm, 67.0 Å³ per formula unit, relative energy 3.2 kcal/mol; a = 8.519 Å, c = 3.691 Å
   Sb: 4 F at 1.84–2.06 Å, 2 O at 1.86 Å
   O: 2 Sb at 1.86 Å
   F: 1 to 2 Sb at 1.84–2.06 Å

3) P2_1/c, 68.1 Å³ per formula unit, relative energy 3.3 kcal/mol; a = 7.376 Å, b = 4.729 Å, c = 9.946 Å, β = 128.3 °
   Sb: 4 F at 1.84–2.14 Å, 2 O at 1.93 Å
   O: 2 Sb at 1.93 Å
   F: 1 to 2 Sb at 1.84–2.14 Å

4) P-1, 77.2 Å³ per formula unit, relative energy 0.0 kcal/mol; a = 5.519 Å, b = 7.758 Å, c = 7.778 Å, α = 76.0 °, β = 74.5 °, γ = 79.3 °
   Sb: 4 F at 1.85–2.07 Å, 2 O at 1.89 Å
   O: 2 Sb at 1.89 Å
   F: 1 to 2 Sb at 1.85–2.07 Å

---

Lowest-energy products of mixtures of solids, 0 K

SbF3 + Dy ⟶ Sb + DyF3   -183 ± 2 kcal/mol
Bi2O3 + ZnO: no products of lower energy found
BaTe + Ag2Te ⟶ BaAg2Te2   -3 ± 3 kcal/mol
Rb2O + Ac2O3: no products of lower energy found
AgI + GeI2: no products of lower energy found
3 MoO2 + 4 Cr ⟶ 3 Mo + 2 Cr2O3   -120 ± 6 kcal/mol

---

3 SbF5 + 5 In -> 3 Sb + 5 InF3
Formation energies (kJ/mol): SbF5 -1347.1; In 0.0; Sb 0.0; InF3 -1060.7.
ΔE = 3×(0.0) + 5×(-1060.7) − 3×(-1347.1) − 5×(0.0) ≈ -1262 ± 40 kJ/mol

3 GeI2 + 2 Ac -> 3 Ge + 2 AcI3
Formation energies (kJ/mol): GeI2 -89.4; Ac 0.0; Ge 0.0; AcI3 -640.8.
ΔE = 3×(0.0) + 2×(-640.8) − 3×(-89.4) − 2×(0.0) ≈ -1013 ± 20 kJ/mol

---

SbF4 polymorphs

A) P1, 75.6 Å³ per formula unit, relative energy 2.1 kcal/mol
   Sb: 4 to 6 F at 1.85–2.22 Å
   F: 1 to 2 Sb at 1.85–2.22 Å

B) P2_1/c, 76.6 Å³ per formula unit, relative energy 0.0 kcal/mol
   Sb: 3 to 6 F at 1.84–2.29 Å
   F: 1 to 2 Sb at 1.84–2.29 Å

---

MgSbOF3 polymorphs (±0.9 kcal/mol)

a) Cm, 88.5 Å³ per formula unit, energy above the lowest 0.0 kcal/mol; a = 11.082 Å, b = 4.028 Å, c = 3.966 Å, β = 90.1 °
   Mg (0.455, 0.000, 0.336): 4 F at 1.93–2.25 Å, 2 O at 2.10 Å
   Sb (0.636, 0.500, 0.003): 1 O at 1.89 Å, 3 F at 2.04–2.17 Å
   O (0.507, 0.500, 0.313): 1 Sb at 1.89 Å, 2 Mg at 2.10 Å
   F (0.281, 0.000, 0.324): 1 Mg at 1.93 Å, 1 Sb at 2.04 Å
   F (0.652, 0.000, 0.200): 2 Sb at 2.17 Å, 1 Mg at 2.25 Å
   F (0.469, 0.000, 0.824): 2 Mg at 1.94–2.04 Å

b) Cm, 90.4 Å³ per formula unit, energy above the lowest 4.3 kcal/mol; a = 10.190 Å, b = 3.836 Å, c = 4.717 Å, β = 101.2 °
   Mg (0.257, 0.000, 0.646): 4 F at 1.92–1.95 Å, 1 O at 1.99 Å
   Sb (0.480, 0.500, 0.043): 3 F at 2.00–2.33 Å, 2 O at 2.07 Å
   O (0.440, 0.000, 0.886): 1 Mg at 1.99 Å, 2 Sb at 2.07 Å
   F (0.200, 0.000, 0.234): 1 Mg at 1.92 Å, 1 Sb at 2.25 Å
   F (0.075, 0.000, 0.711): 1 Mg at 1.93 Å, 1 Sb at 2.00 Å
   F (0.280, 0.500, 0.708): 2 Mg at 1.95 Å, 1 Sb at 2.33 Å

---

Crystal structures (±0.9 kcal/mol per atom)

MgSb2O4F2
Space group P1 (No. 1), 9 atoms in the conventional cell
Cell: a = 5.159 Å, b = 5.338 Å, c = 5.655 Å, α = 69.25 °, β = 65.56 °, γ = 64.83 °
Mg ×1 at 0.0513 0.0444 0.8877; neighbours 2 F at 1.97–2.09 Å, 4 O at 1.98–2.17 Å
Sb ×1 at 0.6982 0.6987 0.8443; neighbours 4 O at 1.86–2.02 Å, 2 F at 1.98–2.03 Å
Sb ×1 at 0.1760 0.3161 0.2829; neighbours 3 O at 1.99–2.04 Å
O ×1 at 0.4700 0.0366 0.6753; neighbours 1 Sb at 1.86 Å, 1 Mg at 1.98 Å
O ×1 at 0.8604 0.4234 0.6212; neighbours 2 Sb at 1.96–2.01 Å, 1 Mg at 2.17 Å
O ×1 at 0.9045 0.3729 0.0763; neighbours 2 Sb at 1.96–2.04 Å, 1 Mg at 2.08 Å
O ×1 at 0.2938 0.6620 0.0904; neighbours 2 Sb at 1.99–2.02 Å, 1 Mg at 2.10 Å
F ×1 at 0.0688 0.8053 0.6552; neighbours 1 Sb at 1.98 Å, 1 Mg at 2.09 Å
F ×1 at 0.7038 0.9080 0.0799; neighbours 1 Mg at 1.97 Å, 1 Sb at 2.03 Å
Volume 125.3 Å³ per formula unit, formation energy -437 kcal/mol

CsTh2Se6
Space group Immm (No. 71), 18 atoms in the conventional cell
Cell: a = 4.175 Å, b = 5.504 Å, c = 23.915 Å
Cs ×2 at 0.0000 0.0000 0.0000; neighbours 8 Se at 3.70 Å
Th ×4 at 0.5000 0.5000 0.6827; neighbours 8 Se at 2.96–3.00 Å
Se ×4 at 0.0000 0.5000 0.7705; neighbours 4 Th at 2.96 Å
Se ×8 at 0.0000 0.7515 0.6140; neighbours 2 Se at 2.74–2.77 Å, 2 Th at 3.00 Å, 2 Cs at 3.70 Å
Volume 274.8 Å³ per formula unit, formation energy -347 kcal/mol

Eu3ReO7
Space group Cmcm (No. 63), 44 atoms in the conventional cell
Cell: a = 10.625 Å, b = 7.283 Å, c = 7.483 Å
Eu ×8 at 0.2755 0.7019 0.7500; neighbours 7 O at 2.23–2.53 Å
Eu ×4 at 0.5000 0.0000 0.5000; neighbours 8 O at 2.34–2.67 Å
Re ×4 at 0.5000 0.5000 0.0000; neighbours 6 O at 1.94–1.97 Å
O ×8 at 0.1315 0.5233 0.2500; neighbours 4 Eu at 2.23–2.34 Å
O ×16 at 0.3724 0.6873 0.4617; neighbours 1 Re at 1.94 Å, 3 Eu at 2.37–2.67 Å
O ×4 at 0.5000 0.5866 0.7500; neighbours 2 Re at 1.97 Å, 2 Eu at 2.53 Å
Volume 144.8 Å³ per formula unit, formation energy -737 kcal/mol

Pr2TeO6
Space group P2_12_12_1 (No. 19), 36 atoms in the conventional cell
Cell: a = 5.424 Å, b = 9.295 Å, c = 10.196 Å
Pr ×4 at 0.5302 0.7182 0.6395; neighbours 7 O at 2.37–2.57 Å
Pr ×4 at 0.5272 0.6043 0.0424; neighbours 9 O at 2.32–3.32 Å
Te ×4 at 0.0413 0.5045 0.8579; neighbours 6 O at 1.89–1.95 Å
O ×4 at 0.9313 0.6488 0.9785; neighbours 1 Te at 1.91 Å, 3 Pr at 2.32–3.32 Å
O ×4 at 0.2207 0.8888 0.5659; neighbours 1 Te at 1.94 Å, 3 Pr at 2.43–2.66 Å
O ×4 at 0.7534 0.9143 0.5083; neighbours 1 Te at 1.95 Å, 3 Pr at 2.39–2.57 Å
O ×4 at 0.6955 0.1386 0.6752; neighbours 1 Te at 1.93 Å, 3 Pr at 2.37–3.13 Å
O ×4 at 0.8337 0.5546 0.7156; neighbours 1 Te at 1.89 Å, 2 Pr at 2.37–2.42 Å
O ×4 at 0.8204 0.8642 0.7559; neighbours 1 Te at 1.90 Å, 2 Pr at 2.36–2.39 Å
Volume 128.5 Å³ per formula unit, formation energy -578 kcal/mol

---

Average voltages against K, lowest structures at 0 K (±0.13 V)

composition without K,step,K per unit of it,voltage against K metal (V)
SbF4,SbF4 to KSbF4,0 to 1,4.11

---

Sb3O4F polymorphs (±7 meV/atom)

A) C2/c, 125.7 Å³ per formula unit, energy above the lowest 57 meV/atom
   Sb: 3 O at 1.95–2.04 Å
   Sb: 4 O at 2.04–2.25 Å
   O: 3 Sb at 2.04–2.25 Å
   O: 2 Sb at 1.95–1.99 Å

B) P2/c, 126.4 Å³ per formula unit, energy above the lowest 0 meV/atom
   Sb: 3 O at 1.95–2.09 Å, 1 F at 2.33 Å
   Sb: 4 O at 2.02–2.20 Å
   O: 2 Sb at 1.95 Å
   O: 3 Sb at 2.02–2.20 Å
   F: 2 Sb at 2.33 Å

C) Cc, 135.8 Å³ per formula unit, energy above the lowest 17 meV/atom
   Sb: 3 O at 1.95 Å
   Sb: 3 O at 2.00–2.05 Å
   Sb: 3 O at 1.96–2.31 Å, 1 F at 2.03 Å
   O: 2 Sb at 1.95–2.04 Å
   O: 2 Sb at 1.96 Å
   O: 2 Sb at 1.96–1.98 Å
   O: 3 Sb at 2.00–2.31 Å
   F: 1 Sb at 2.03 Å